Relaxed crystal structures (computed, ±0.05 eV/atom)

### NaNbO3
Space group R-3 (No. 148), 30 atoms in the conventional cell
Cell: a = 5.316 Å, c = 15.507 Å
Na ×6 at 0.6667 0.3333 0.6915
Nb ×6 at 0.3333 0.6667 0.8149
O ×18 at 0.2822 0.3442 0.9054
Volume 63.2 Å³ per formula unit, formation energy -2.722 eV/atom
Same arrangement of atoms: CaSnO3, MgSiO3, MnGeO3

### AlRhO3
Space group P6_3/mmc (No. 194), 10 atoms in the conventional cell
Cell: a = 3.097 Å, c = 11.719 Å
Al ×2 at 0.6667 0.3333 0.7500
Rh ×2 at 0.0000 0.0000 0.5000
O ×4 at 0.6667 0.3333 0.5858
O ×2 at 0.0000 0.0000 0.7500
Volume 48.7 Å³ per formula unit, formation energy -2.158 eV/atom
Same arrangement of atoms: InGaO3

### SrCN2
Space group R-3m (No. 166), 12 atoms in the conventional cell
Cell: a = 3.959 Å, c = 15.024 Å
Sr ×3 at 0.3333 0.6667 0.1667
C ×3 at 0.0000 0.0000 0.0000
N ×6 at 0.0000 0.0000 0.0820
Volume 68.0 Å³ per formula unit, formation energy -0.893 eV/atom